# Crystal structures (calculated, ±0.03 eV/atom)

### V2O5
Space group Fdd2 (No. 43), 56 atoms in the conventional cell
Cell: a = 9.581 Å, b = 18.627 Å, c = 5.207 Å
V ×16 at 0.6547 0.6769 0.7304
O ×8 at 0.7500 0.7500 0.5985
O ×16 at 0.5924 0.7003 0.0000
O ×16 at 0.5187 0.6460 0.5266
Volume 116.2 Å³ per formula unit, formation energy -2.248 eV/atom

---

### VO2
Space group P1 (No. 1), 12 atoms in the conventional cell
Cell: a = 5.670 Å, b = 5.694 Å, c = 5.728 Å, α = 61.20 °, β = 61.62 °, γ = 61.98 °
V ×1 at 0.2454 0.2457 0.2487
V ×1 at 0.6672 0.5982 0.0988
V ×1 at 0.1014 0.6671 0.5973
V ×1 at 0.5959 0.1025 0.6691
O ×1 at 0.3809 0.8733 0.3527
O ×1 at 0.8719 0.3602 0.3741
O ×1 at 0.3567 0.3712 0.8714
O ×1 at 0.3820 0.3853 0.3867
O ×1 at 0.8707 0.8681 0.8639
O ×1 at 0.8829 0.8629 0.4111
O ×1 at 0.4095 0.8792 0.8626
O ×1 at 0.8582 0.4087 0.8862
Volume 33.9 Å³ per formula unit, formation energy -2.338 eV/atom

---

### VO2
Space group P-1 (No. 2), 12 atoms in the conventional cell
Cell: a = 2.873 Å, b = 7.244 Å, c = 7.299 Å, α = 88.45 °, β = 80.03 °, γ = 81.33 °
V ×2 at 0.6880 0.1791 0.5120
V ×2 at 0.1909 0.4878 0.1787
O ×2 at 0.8740 0.7018 0.6229
O ×2 at 0.4899 0.3754 0.7046
O ×2 at 0.1739 0.0541 0.6326
O ×2 at 0.7794 0.3669 0.0544
Volume 37.0 Å³ per formula unit, formation energy -2.386 eV/atom

# Crystal structures (±3 kJ/mol per atom)

### V4O7
Space group P-1 (No. 2), 22 atoms in the conventional cell
Cell: a = 5.982 Å, b = 5.995 Å, c = 6.242 Å, α = 86.28 °, β = 69.58 °, γ = 83.04 °
V ×2 at 0.2541 0.4164 0.0105; neighbours 7 O at 1.94–2.12 Å, 1 V at 2.80 Å
V ×2 at 0.8237 0.6507 0.4123; neighbours 6 O at 1.76–2.15 Å
V ×2 at 0.3184 0.8563 0.2010; neighbours 7 O at 1.85–2.14 Å, 1 V at 2.80 Å
V ×2 at 0.6978 0.1167 0.2762; neighbours 7 O at 2.00–2.70 Å
O ×2 at 0.5638 0.6616 0.3387; neighbours 4 V at 1.76–2.70 Å
O ×2 at 0.3414 0.0683 0.4139; neighbours 4 V at 1.95–2.12 Å
O ×2 at 0.0883 0.6246 0.8172; neighbours 4 V at 1.99–2.15 Å
O ×2 at 0.0068 0.1016 0.7530; neighbours 3 V at 1.85–2.03 Å
O ×2 at 0.4301 0.6795 0.9315; neighbours 4 V at 1.92–2.05 Å
O ×2 at 0.8253 0.4496 0.6648; neighbours 4 V at 1.92–2.12 Å
O ×2 at 0.3194 0.0821 0.9653; neighbours 4 V at 1.93–2.12 Å
Volume 104.1 Å³ per formula unit, formation energy −2472 kJ/mol

### VO2
Space group C2 (No. 5), 36 atoms in the conventional cell
Cell: a = 9.170 Å, b = 8.179 Å, c = 5.317 Å, β = 91.58 °
V ×2 at 0.0000 0.0158 0.5000; neighbours 6 O at 1.97 Å
V ×4 at 0.2291 0.6841 0.2679; neighbours 6 O at 1.70–2.13 Å
V ×2 at 0.0000 0.4987 0.0000; neighbours 6 O at 1.92–2.03 Å
V ×4 at 0.2519 0.3296 0.2287; neighbours 6 O at 1.79–2.25 Å
O ×4 at 0.6211 0.4926 0.8099; neighbours 3 V at 1.79–2.13 Å
O ×4 at 0.1171 0.5086 0.3284; neighbours 3 V at 1.80–2.03 Å
O ×4 at 0.1312 0.8385 0.3943; neighbours 3 V at 1.70–2.25 Å
O ×4 at 0.1437 0.3228 0.9350; neighbours 3 V at 1.83–1.99 Å
O ×4 at 0.1490 0.1839 0.4456; neighbours 3 V at 1.86–1.97 Å
O ×4 at 0.1447 0.6614 0.9318; neighbours 3 V at 1.89–1.94 Å
Volume 33.2 Å³ per formula unit, formation energy −691 kJ/mol

### VO2
Space group P6_3/mmc (No. 194), 6 atoms in the conventional cell
Cell: a = 2.728 Å, c = 9.483 Å
V ×2 at 0.0000 0.0000 0.2500; neighbours 6 O at 1.93 Å, 6 V at 2.73 Å
O ×4 at 0.3333 0.6667 0.8686; neighbours 3 V at 1.93 Å
Volume 30.5 Å³ per formula unit, formation energy −609 kJ/mol
Same arrangement of atoms: WO2

### V3O8
Space group Cc (No. 9), 44 atoms in the conventional cell
Cell: a = 18.801 Å, b = 2.861 Å, c = 9.556 Å, β = 103.09 °
V ×4 at 0.1749 0.1776 0.6546; neighbours 6 O at 1.66–2.08 Å, 2 V at 2.86 Å
V ×4 at 0.3264 0.8077 0.8430; neighbours 6 O at 1.66–2.09 Å, 2 V at 2.86 Å
V ×4 at 0.4998 0.6182 0.7480; neighbours 6 O at 1.64–2.24 Å, 2 V at 2.86 Å
O ×4 at 0.4686 0.2354 0.6203; neighbours 2 V at 1.65–2.15 Å
O ×4 at 0.0318 0.7596 0.8811; neighbours 2 V at 1.64–2.24 Å
O ×4 at 0.0945 0.2065 0.6981; neighbours 2 V at 1.66–1.96 Å
O ×4 at 0.4076 0.7706 0.8029; neighbours 2 V at 1.66–1.97 Å
O ×4 at 0.1691 0.7176 0.5379; neighbours 2 V at 1.71–1.89 Å
O ×4 at 0.3318 0.2679 0.9598; neighbours 2 V at 1.71–1.89 Å
O ×4 at 0.2860 0.2806 0.6958; neighbours 3 V at 1.98–2.09 Å
O ×4 at 0.2158 0.7027 0.8014; neighbours 3 V at 1.98–2.08 Å
Volume 125.2 Å³ per formula unit, formation energy −2109 kJ/mol

### VO2
Space group P-1 (No. 2), 18 atoms in the conventional cell
Cell: a = 5.471 Å, b = 6.044 Å, c = 6.101 Å, α = 84.85 °, β = 87.00 °, γ = 86.82 °
V ×2 at 0.2533 0.0497 0.9234; neighbours 6 O at 1.74–2.11 Å
V ×2 at 0.7489 0.5810 0.4494; neighbours 6 O at 1.74–2.11 Å, 1 V at 2.84 Å
V ×1 at 0.5000 0.0000 0.5000; neighbours 6 O at 1.90–1.94 Å, 2 V at 2.84 Å
V ×1 at 0.0000 0.5000 0.0000; neighbours 6 O at 1.82–1.98 Å
O ×2 at 0.8112 0.8880 0.3851; neighbours 3 V at 1.91–1.93 Å
O ×2 at 0.2880 0.3850 0.8828; neighbours 3 V at 1.82–2.04 Å
O ×2 at 0.4318 0.6941 0.5272; neighbours 3 V at 1.88–1.97 Å
O ×2 at 0.9116 0.1899 0.0303; neighbours 3 V at 1.74–2.11 Å
O ×2 at 0.4345 0.0298 0.1890; neighbours 3 V at 1.86–1.94 Å
O ×2 at 0.9107 0.5311 0.6886; neighbours 3 V at 1.74–2.11 Å
Volume 33.4 Å³ per formula unit, formation energy −697 kJ/mol

### V3O8
Space group P1 (No. 1), 11 atoms in the conventional cell
Cell: a = 2.871 Å, b = 4.927 Å, c = 9.442 Å, α = 75.91 °, β = 83.64 °, γ = 74.90 °
V ×1 at 0.8856 0.4964 0.0012; neighbours 6 O at 1.64–2.25 Å, 2 V at 2.87 Å
V ×1 at 0.8233 0.6894 0.3493; neighbours 6 O at 1.66–2.14 Å, 2 V at 2.87 Å
V ×1 at 0.2014 0.3087 0.6512; neighbours 6 O at 1.66–2.14 Å, 2 V at 2.87 Å
O ×1 at 0.4329 0.7636 0.9371; neighbours 2 V at 1.64–2.25 Å
O ×1 at 0.5951 0.2403 0.0623; neighbours 2 V at 1.65–2.15 Å
O ×1 at 0.8933 0.6061 0.1869; neighbours 2 V at 1.66–1.96 Å
O ×1 at 0.1202 0.3993 0.8118; neighbours 2 V at 1.66–1.97 Å
O ×1 at 0.1753 0.9244 0.3376; neighbours 2 V at 1.70–1.92 Å
O ×1 at 0.8496 0.0741 0.6633; neighbours 2 V at 1.70–1.92 Å
O ×1 at 0.6443 0.6057 0.5690; neighbours 3 V at 1.95–2.14 Å
O ×1 at 0.3790 0.3920 0.4304; neighbours 3 V at 1.95–2.14 Å
Volume 124.9 Å³ per formula unit, formation energy −2114 kJ/mol

### V2O3
Space group Ia-3 (No. 206), 80 atoms in the conventional cell
Cell: a = 9.356 Å
V ×24 at 0.0000 0.2500 0.4674; neighbours 6 O at 1.97–2.08 Å
V ×8 at 0.7500 0.7500 0.2500; neighbours 6 O at 2.02 Å
O ×48 at 0.3463 0.1203 0.1075; neighbours 4 V at 1.97–2.08 Å
Volume 51.2 Å³ per formula unit, formation energy −1231 kJ/mol
Same arrangement of atoms: Cd3N2, Ce2O3, Er2O3, Tm2N3

### V7O4
Space group C2/m (No. 12), 22 atoms in the conventional cell
Cell: a = 9.648 Å, b = 2.911 Å, c = 8.154 Å, β = 90.69 °
V ×4 at 0.5525 0.0000 0.8191; neighbours 3 O at 2.16–2.17 Å, 6 V at 2.53–2.71 Å
V ×4 at 0.6531 0.5000 0.0447; neighbours 1 O at 2.00 Å, 8 V at 2.49–2.71 Å
V ×4 at 0.7556 0.5000 0.6948; neighbours 5 O at 2.06–2.45 Å, 4 V at 2.65–2.71 Å
V ×2 at 0.5000 0.5000 0.5000; neighbours 6 O at 2.03–2.08 Å
O ×4 at 0.6409 0.0000 0.5776; neighbours 6 V at 2.06–2.45 Å
O ×4 at 0.9063 0.0000 0.7212; neighbours 6 V at 2.00–2.17 Å
Volume 114.5 Å³ per formula unit, formation energy −1649 kJ/mol